## Relaxed crystal structures (calculated, ±0.04 eV per atom)

UP4O12
Space group C2/c (No. 15), 272 atoms in the conventional cell
Cell: a = 13.767 Å, b = 29.749 Å, c = 8.977 Å, β = 90.01 °
U ×4 at 0.5000 0.4313 0.2500; neighbours 8 O at 2.29–2.40 Å
U ×8 at 0.2321 0.1812 0.2513; neighbours 8 O at 2.25–2.42 Å
U ×4 at 0.0000 0.4306 0.2500; neighbours 8 O at 2.29–2.43 Å
P ×8 at 0.1054 0.2594 0.0053; neighbours 4 O at 1.48–1.59 Å
P ×8 at 0.6049 0.2572 0.0304; neighbours 4 O at 1.48–1.59 Å
P ×8 at 0.1452 0.0048 0.0152; neighbours 4 O at 1.48–1.60 Å
P ×8 at 0.6437 0.0126 0.0251; neighbours 4 O at 1.49–1.59 Å
P ×8 at 0.1692 0.1583 0.6436; neighbours 4 O at 1.48–1.59 Å
P ×8 at 0.6770 0.1573 0.6313; neighbours 4 O at 1.48–1.59 Å
P ×8 at 0.4208 0.0976 0.3628; neighbours 4 O at 1.48–1.59 Å
P ×8 at 0.9259 0.0880 0.3633; neighbours 4 O at 1.48–1.58 Å
O ×8 at 0.5012 0.2366 0.0588; neighbours 2 P at 1.58 Å
O ×8 at 0.7539 0.3224 0.2445; neighbours 2 P at 1.58 Å
O ×4 at 0.0000 0.0661 0.2500; neighbours 2 P at 1.58 Å
O ×4 at 0.5000 0.0794 0.2500; neighbours 2 P at 1.58 Å
O ×8 at 0.1484 0.4453 0.6343; neighbours 2 P at 1.59 Å
O ×8 at 0.6490 0.4521 0.6211; neighbours 2 P at 1.58 Å
O ×8 at 0.3951 0.1989 0.8838; neighbours 2 P at 1.59 Å
O ×8 at 0.9004 0.2009 0.8595; neighbours 2 P at 1.59 Å
O ×8 at 0.2510 0.0066 0.9494; neighbours 2 P at 1.57 Å
O ×8 at 0.1728 0.2688 0.8796; neighbours 1 P at 1.49 Å, 1 U at 2.30 Å
O ×8 at 0.3802 0.2834 0.9144; neighbours 1 P at 1.48 Å, 1 U at 2.39 Å
O ×8 at 0.6169 0.2738 0.8754; neighbours 1 P at 1.49 Å, 1 U at 2.35 Å
O ×8 at 0.6764 0.2235 0.0830; neighbours 1 P at 1.48 Å, 1 U at 2.32 Å
O ×8 at 0.9224 0.0142 0.6105; neighbours 1 P at 1.49 Å, 1 U at 2.31 Å
O ×8 at 0.3715 0.4637 0.3962; neighbours 1 P at 1.48 Å, 1 U at 2.40 Å
O ×8 at 0.3719 0.0285 0.6299; neighbours 1 P at 1.49 Å, 1 U at 2.40 Å
O ×8 at 0.9243 0.4778 0.4173; neighbours 1 P at 1.49 Å, 1 U at 2.31 Å
O ×8 at 0.2060 0.1484 0.4920; neighbours 1 P at 1.48 Å, 1 U at 2.40 Å
O ×8 at 0.8823 0.1226 0.7720; neighbours 1 P at 1.49 Å, 1 U at 2.29 Å
O ×8 at 0.7300 0.1494 0.4900; neighbours 1 P at 1.48 Å, 1 U at 2.42 Å
O ×8 at 0.3776 0.1192 0.8019; neighbours 1 P at 1.49 Å, 1 U at 2.29 Å
O ×8 at 0.9648 0.3952 0.0117; neighbours 1 P at 1.48 Å, 1 U at 2.43 Å
O ×8 at 0.1340 0.3651 0.7091; neighbours 1 P at 1.49 Å, 1 U at 2.33 Å
O ×8 at 0.4738 0.4022 0.0074; neighbours 1 P at 1.48 Å, 1 U at 2.37 Å
O ×8 at 0.6243 0.3748 0.7154; neighbours 1 P at 1.49 Å, 1 U at 2.25 Å
Volume 229.8 Å³ per formula unit, formation energy -46.14 eV per formula unit

BaCoO3
Space group P6_3/mmc (No. 194), 10 atoms in the conventional cell
Cell: a = 5.622 Å, c = 4.718 Å
Ba ×2 at 0.6667 0.3333 0.2500; neighbours 12 O at 2.82–2.96 Å
Co ×2 at 0.0000 0.0000 0.5000; neighbours 6 O at 1.87 Å, 2 Co at 2.36 Å
O ×6 at 0.7009 0.8505 0.2500; neighbours 2 Co at 1.87 Å, 4 Ba at 2.82–2.96 Å
Volume 64.6 Å³ per formula unit, formation energy -10.12 eV per formula unit
Same arrangement of atoms: BaTaS3, SrTiS3

SrZnO5
Space group P1 (No. 1), 7 atoms in the conventional cell
Cell: a = 3.846 Å, b = 5.351 Å, c = 6.051 Å, α = 65.80 °, β = 89.62 °, γ = 85.92 °
Sr ×1 at 0.9056 0.1063 0.0426; neighbours 7 O at 2.29–3.22 Å
Zn ×1 at 0.4136 0.8249 0.5995; neighbours 3 O at 1.83–1.98 Å
O ×1 at 0.4164 0.9852 0.2688; neighbours 1 Zn at 1.83 Å, 2 Sr at 2.29 Å
O ×1 at 0.9785 0.8685 0.7612; neighbours 1 O at 1.52 Å, 1 Zn at 1.98 Å, 1 Sr at 2.51 Å
O ×1 at 0.0032 0.4611 0.3515; neighbours 1 O at 1.20 Å, 2 Sr at 3.18–3.20 Å
O ×1 at 0.7890 0.6103 0.8229; neighbours 1 O at 1.52 Å, 1 Zn at 1.94 Å, 1 Sr at 2.48 Å
O ×1 at 0.2220 0.3876 0.5107; neighbours 1 O at 1.20 Å, 1 Sr at 3.22 Å
Volume 113.3 Å³ per formula unit, formation energy -7.87 eV per formula unit